Crystal structures (calculated, machine-learned potential, ±5 kJ/mol per atom)

### MgIn2Se4
Space group R-3m (No. 166), 21 atoms in the conventional cell
Cell: a = 4.046 Å, c = 39.375 Å
Mg ×3 at 0.3333 0.6667 0.6667; neighbours 6 Se at 2.70 Å
In ×6 at 0.3333 0.6667 0.9027; neighbours 4 Se at 2.48–2.63 Å
Se ×6 at 0.3333 0.6667 0.7944; neighbours 3 In at 2.63 Å
Se ×6 at 0.3333 0.6667 0.9658; neighbours 1 In at 2.48 Å, 3 Mg at 2.70 Å
Volume 186.1 Å³ per formula unit, formation energy -622 kJ/mol

---

### MgIn2Se4
Space group P2_12_12_1 (No. 19), 28 atoms in the conventional cell
Cell: a = 7.400 Å, b = 7.840 Å, c = 12.385 Å
Mg ×4 at 0.0981 0.9250 0.4034; neighbours 5 Se at 2.63–2.84 Å
In ×4 at 0.5623 0.8127 0.2739; neighbours 5 Se at 2.58–3.13 Å
In ×4 at 0.9235 0.9162 0.0624; neighbours 5 Se at 2.55–3.54 Å
Se ×4 at 0.6603 0.9909 0.7550; neighbours 2 In at 2.57 Å, 1 Mg at 2.73 Å
Se ×4 at 0.7071 0.5123 0.2666; neighbours 3 In at 2.58–3.54 Å, 1 Mg at 2.64 Å
Se ×4 at 0.9400 0.6875 0.5201; neighbours 2 In at 2.57–2.71 Å, 2 Mg at 2.63–2.84 Å
Se ×4 at 0.5693 0.8459 0.0224; neighbours 3 In at 2.55–3.13 Å, 1 Mg at 2.63 Å
Volume 179.6 Å³ per formula unit, formation energy -557 kJ/mol

---

### MgSm2In
Space group Fm-3m (No. 225), 16 atoms in the conventional cell
Cell: a = 7.586 Å
Sm ×8 at 0.2500 0.7500 0.7500; neighbours 4 In at 3.28 Å, 4 Mg at 3.28 Å, 6 Sm at 3.79 Å
Mg ×4 at 0.0000 0.0000 0.0000; neighbours 8 Sm at 3.28 Å
In ×4 at 0.0000 0.5000 0.0000; neighbours 8 Sm at 3.28 Å
Volume 109.1 Å³ per formula unit, formation energy -156 kJ/mol

---

### Sr2MgIn
Space group Fm-3m (No. 225), 16 atoms in the conventional cell
Cell: a = 8.140 Å
Sr ×8 at 0.2500 0.7500 0.2500; neighbours 4 Mg at 3.52 Å, 4 In at 3.52 Å, 6 Sr at 4.07 Å
Mg ×4 at 0.0000 0.0000 0.5000; neighbours 8 Sr at 3.52 Å
In ×4 at 0.5000 0.5000 0.0000; neighbours 8 Sr at 3.52 Å
Volume 134.8 Å³ per formula unit, formation energy -112 kJ/mol

* * *

Crystal structures (±1.2 kcal/mol per atom)

SrMg2In2
Space group I4/mmm (No. 139), 10 atoms in the conventional cell
Cell: a = 4.641 Å, c = 12.731 Å
Sr ×2 at 0.0000 0.0000 0.0000; neighbours 8 In at 3.57 Å, 8 Mg at 3.94 Å, 4 Sr at 4.64 Å
Mg ×4 at 0.0000 0.5000 0.2500; neighbours 4 In at 2.92 Å, 4 Mg at 3.28 Å, 4 Sr at 3.94 Å
In ×4 at 0.0000 0.0000 0.3894; neighbours 1 In at 2.82 Å, 4 Mg at 2.92 Å, 4 Sr at 3.57 Å
Volume 137.1 Å³ per formula unit, formation energy -39 kcal/mol
Same arrangement of atoms: SmMn2Ge2, CeCr2Si2, Mg2EuGa2, HoMn2Si2

SrMgIn3
Space group I-4m2 (No. 119), 10 atoms in the conventional cell
Cell: a = 4.648 Å, c = 12.517 Å
Sr ×2 at 0.5000 0.0000 0.2500; neighbours 12 In at 3.57–3.90 Å, 4 Mg at 3.90 Å, 4 Sr at 4.65 Å
Mg ×2 at 0.0000 0.0000 0.5000; neighbours 8 In at 2.90–3.29 Å, 4 Sr at 3.90 Å
In ×4 at 0.5000 0.0000 0.6391; neighbours 3 In at 2.78–2.90 Å, 2 Mg at 2.90 Å, 4 Sr at 3.57 Å
In ×2 at 0.5000 0.5000 0.5000; neighbours 4 In at 2.90 Å, 4 Mg at 3.29 Å, 4 Sr at 3.90 Å
Volume 135.2 Å³ per formula unit, formation energy -45 kcal/mol
Same arrangement of atoms: PrPdGa3, SmPtGa3, NdPdGa3

Mg2TlIn
Space group Cm (No. 8), 8 atoms in the conventional cell
Cell: a = 10.928 Å, b = 3.337 Å, c = 5.155 Å, β = 98.76 °
Mg ×2 at 0.8766 0.5000 0.4775; neighbours 4 In at 3.05–3.09 Å, 3 Tl at 3.07–3.22 Å, 5 Mg at 3.34–3.36 Å
Mg ×2 at 0.6256 0.5000 0.7741; neighbours 4 Tl at 3.06–3.08 Å, 3 In at 3.09–3.20 Å, 5 Mg at 3.34–3.36 Å
Tl ×2 at 0.6275 0.0000 0.2778; neighbours 7 Mg at 3.06–3.22 Å, 3 In at 3.31–3.42 Å, 2 Tl at 3.34 Å
In ×2 at 0.8723 0.0000 0.9706; neighbours 7 Mg at 3.05–3.20 Å, 3 Tl at 3.31–3.42 Å, 2 In at 3.34 Å
Volume 92.9 Å³ per formula unit, formation energy -8 kcal/mol

MgTmIn
Space group P-62m (No. 189), 9 atoms in the conventional cell
Cell: a = 7.427 Å, c = 4.576 Å
Tm ×3 at 0.0000 0.5670 0.0000; neighbours 5 In at 3.17–3.22 Å, 6 Mg at 3.32–3.61 Å, 6 Tm at 3.81–4.58 Å
Mg ×3 at 0.7573 0.7573 0.5000; neighbours 4 In at 2.87–2.91 Å, 2 Mg at 3.12 Å, 6 Tm at 3.32–3.61 Å
In ×2 at 0.6667 0.3333 0.5000; neighbours 3 Mg at 2.87 Å, 6 Tm at 3.17 Å
In ×1 at 0.0000 0.0000 0.0000; neighbours 6 Mg at 2.91 Å, 3 Tm at 3.22 Å
Volume 72.9 Å³ per formula unit, formation energy -32 kcal/mol
Same arrangement of atoms: MgTbGa, ErAgGe, LiGdGe, TmMnGe

MgTm2In
Space group Fm-3m (No. 225), 16 atoms in the conventional cell
Cell: a = 7.368 Å
Tm ×8 at 0.7500 0.7500 0.7500; neighbours 4 Mg at 3.19 Å, 4 In at 3.19 Å, 6 Tm at 3.68 Å
Mg ×4 at 0.0000 0.0000 0.5000; neighbours 8 Tm at 3.19 Å
In ×4 at 0.0000 0.0000 0.0000; neighbours 8 Tm at 3.19 Å
Volume 100.0 Å³ per formula unit, formation energy -34 kcal/mol
Same arrangement of atoms: Dy2ZnAl, MgSm2Cd, Lu2IrZn, Pm2InSn

MgYb2In
Space group Fm-3m (No. 225), 16 atoms in the conventional cell
Cell: a = 7.651 Å
Yb ×8 at 0.2500 0.2500 0.7500; neighbours 4 In at 3.31 Å, 4 Mg at 3.31 Å, 6 Yb at 3.83 Å
Mg ×4 at 0.0000 0.5000 0.0000; neighbours 8 Yb at 3.31 Å
In ×4 at 0.0000 0.0000 0.0000; neighbours 8 Yb at 3.31 Å
Volume 112.0 Å³ per formula unit, formation energy -31 kcal/mol
Same arrangement of atoms: Lu2CdIn, Eu2AgSb, Ca2ZnHg